# Crystal structures (calculated, machine-learned potential, ±0.7 kcal/mol per atom)

### WTe3O12
Space group P-1 (No. 2), 16 atoms in the conventional cell
Cell: a = 4.920 Å, b = 5.191 Å, c = 7.152 Å, α = 85.77 °, β = 89.95 °, γ = 89.98 °
Te ×1 at 0.0000 0.0000 0.5000
Te ×1 at 0.5000 0.5000 0.0000
Te ×1 at 0.5000 0.5000 0.5000
W ×1 at 0.0000 0.0000 0.0000
O ×2 at 0.6828 0.1837 0.5694
O ×2 at 0.8766 0.9985 0.2508
O ×2 at 0.6865 0.8135 0.9405
O ×2 at 0.8165 0.6834 0.5699
O ×2 at 0.1880 0.6869 0.0616
O ×2 at 0.6368 0.4991 0.2505
Volume 182.2 Å³ per formula unit, formation energy -470 kcal/mol

### Sr3Ga4O9
Space group P-1 (No. 2), 32 atoms in the conventional cell
Cell: a = 6.727 Å, b = 8.009 Å, c = 9.686 Å, α = 85.07 °, β = 72.56 °, γ = 74.32 °
Sr ×2 at 0.8146 0.4310 0.3221
Sr ×2 at 0.6861 0.7851 0.0402
Sr ×2 at 0.0588 0.0523 0.6885
Ga ×2 at 0.2508 0.7500 0.9436
Ga ×2 at 0.6656 0.4486 0.7660
Ga ×2 at 0.3899 0.1704 0.3003
Ga ×2 at 0.5617 0.1955 0.5800
O ×2 at 0.5898 0.1989 0.3849
O ×2 at 0.7837 0.2590 0.8613
O ×2 at 0.5628 0.1028 0.1148
O ×2 at 0.6986 0.3650 0.5870
O ×2 at 0.2423 0.0149 0.3987
O ×2 at 0.7078 0.7577 0.2976
O ×2 at 0.9811 0.1832 0.1240
O ×2 at 0.3778 0.5223 0.8710
O ×2 at 0.7949 0.6268 0.7366
Volume 239.7 Å³ per formula unit, formation energy -995 kcal/mol

### CaZnSO
Space group P6_3mc (No. 186), 8 atoms in the conventional cell
Cell: a = 3.738 Å, c = 11.386 Å
Ca ×2 at 0.3333 0.6667 0.7303
Zn ×2 at 0.0000 0.0000 0.5001
S ×2 at 0.6667 0.3333 0.9153
O ×2 at 0.0000 0.0000 0.1666
Volume 68.9 Å³ per formula unit, formation energy -199 kcal/mol

### Cs2NaSmCl6
Space group Fm-3m (No. 225), 40 atoms in the conventional cell
Cell: a = 10.724 Å
Cs ×8 at 0.7500 0.7500 0.2500
Na ×4 at 0.0000 0.5000 0.5000
Sm ×4 at 0.0000 0.0000 0.5000
Cl ×24 at 0.7483 0.0000 0.0000
Volume 308.3 Å³ per formula unit, formation energy -571 kcal/mol
Same arrangement of atoms: Ba2ScIrO6, K2InAsI6, Cs2TlAgF6, K2TlAuBr6

---

# Crystal structures (±0.03 eV/atom)

MgMo2W2Te4Se2S2
Space group Cm (No. 8), 26 atoms in the conventional cell
Cell: a = 5.824 Å, b = 3.362 Å, c = 39.486 Å, β = 92.55 °
Mg ×2; neighbours 1 S at 2.70 Å, 1 Se at 2.82 Å
Te ×2; neighbours 3 W at 2.69 Å
Te ×2; neighbours 3 Mo at 2.69 Å
Te ×2; neighbours 3 Mo at 2.69 Å
Te ×2; neighbours 3 W at 2.69 Å
Mo ×2; neighbours 6 Te at 2.69 Å, 6 Mo at 3.36 Å
Mo ×2; neighbours 6 Se at 2.54 Å
W ×2; neighbours 6 S at 2.45 Å
W ×2; neighbours 6 Te at 2.69 Å, 6 W at 3.36 Å
Se ×2; neighbours 3 Mo at 2.54 Å, 1 Mg at 2.82 Å
Se ×2; neighbours 3 Mo at 2.54 Å
S ×2; neighbours 3 W at 2.45 Å, 1 Mg at 2.70 Å
S ×2; neighbours 3 W at 2.45 Å
Volume 386.2 Å³ per formula unit, formation energy -0.404 eV/atom

---

MgMoW3Te4Se2S2
Space group P1 (No. 1), 13 atoms in the conventional cell
Cell: a = 3.355 Å, b = 3.356 Å, c = 39.774 Å, α = 89.26 °, β = 88.25 °, γ = 60.01 °
Mg ×1; neighbours 1 S at 2.71 Å, 1 Te at 3.14 Å
Te ×1; neighbours 3 Mo at 2.69 Å
Te ×1; neighbours 3 W at 2.69 Å
Te ×1; neighbours 3 Mo at 2.69 Å
Te ×1; neighbours 3 W at 2.69 Å, 1 Mg at 3.14 Å
Mo ×1; neighbours 6 Te at 2.69 Å, 6 Mo at 3.36 Å
W ×1; neighbours 6 Se at 2.54 Å
W ×1; neighbours 6 S at 2.45 Å
W ×1; neighbours 6 Te at 2.69 Å, 6 W at 3.36 Å
Se ×1; neighbours 3 W at 2.54 Å
Se ×1; neighbours 3 W at 2.54 Å
S ×1; neighbours 3 W at 2.45 Å
S ×1; neighbours 3 W at 2.45 Å, 1 Mg at 2.71 Å
Volume 387.7 Å³ per formula unit, formation energy -0.368 eV/atom

---

MgMo3WTe4Se2S2
Space group R3m (No. 160), 39 atoms in the conventional cell
Cell: a = 3.353 Å, c = 121.747 Å
Mg ×3; neighbours 1 S at 2.71 Å, 1 Te at 3.10 Å
Te ×3; neighbours 3 Mo at 2.69 Å, 1 Mg at 3.10 Å
Te ×3; neighbours 3 Mo at 2.68 Å
Te ×3; neighbours 3 Mo at 2.69 Å
Te ×3; neighbours 3 Mo at 2.69 Å
Mo ×3; neighbours 6 Se at 2.54 Å
Mo ×3; neighbours 6 Te at 2.69 Å, 6 Mo at 3.35 Å
Mo ×3; neighbours 6 Te at 2.68 Å, 6 Mo at 3.35 Å
W ×3; neighbours 6 S at 2.45 Å
Se ×3; neighbours 3 Mo at 2.54 Å
Se ×3; neighbours 3 Mo at 2.54 Å
S ×3; neighbours 3 W at 2.45 Å, 1 Mg at 2.71 Å
S ×3; neighbours 3 W at 2.45 Å
Volume 395.2 Å³ per formula unit, formation energy -0.449 eV/atom

---

MgMo3WTe4Se2S2
Space group Cm (No. 8), 26 atoms in the conventional cell
Cell: a = 5.845 Å, b = 3.374 Å, c = 38.735 Å, β = 90.09 °
Mg ×2; neighbours 1 Se at 2.81 Å, 3 S at 2.86–2.89 Å
Te ×2; neighbours 3 W at 2.69 Å
Te ×2; neighbours 3 Mo at 2.69 Å
Te ×2; neighbours 3 Mo at 2.69 Å
Te ×2; neighbours 3 W at 2.70 Å
Mo ×2; neighbours 6 Te at 2.69 Å, 6 Mo at 3.37 Å
Mo ×2; neighbours 6 Se at 2.54 Å
Mo ×2; neighbours 6 S at 2.45–2.48 Å
W ×2; neighbours 6 Te at 2.69 Å, 6 W at 3.37 Å
Se ×2; neighbours 3 Mo at 2.55 Å, 1 Mg at 2.81 Å
Se ×2; neighbours 3 Mo at 2.54 Å
S ×2; neighbours 3 Mo at 2.48 Å, 3 Mg at 2.86–2.89 Å
S ×2; neighbours 3 Mo at 2.45 Å
Volume 382.0 Å³ per formula unit, formation energy -0.416 eV/atom

---

MgMo3WTe4Se2S2
Space group P1 (No. 1), 13 atoms in the conventional cell
Cell: a = 3.363 Å, b = 3.364 Å, c = 38.758 Å, α = 88.17 °, β = 89.27 °, γ = 60.01 °
Mg ×1; neighbours 1 S at 2.64 Å, 1 Te at 3.11 Å
Te ×1; neighbours 3 W at 2.69 Å
Te ×1; neighbours 3 Mo at 2.69 Å
Te ×1; neighbours 3 Mo at 2.69 Å, 1 Mg at 3.11 Å
Te ×1; neighbours 3 W at 2.69 Å
Mo ×1; neighbours 6 Te at 2.69 Å, 6 Mo at 3.36 Å
Mo ×1; neighbours 6 Se at 2.54 Å
Mo ×1; neighbours 6 S at 2.45 Å
W ×1; neighbours 6 Te at 2.69 Å, 6 W at 3.36 Å
Se ×1; neighbours 3 Mo at 2.54 Å
Se ×1; neighbours 3 Mo at 2.54 Å
S ×1; neighbours 3 Mo at 2.45 Å
S ×1; neighbours 3 Mo at 2.45 Å, 1 Mg at 2.64 Å
Volume 379.7 Å³ per formula unit, formation energy -0.424 eV/atom

---

MgMo2W2Te2Se4S2
Space group P1 (No. 1), 13 atoms in the conventional cell
Cell: a = 3.300 Å, b = 3.300 Å, c = 38.242 Å, α = 87.70 °, β = 87.53 °, γ = 60.00 °
Mg ×1; neighbours 1 S at 2.72 Å, 1 Se at 2.90 Å
Te ×1; neighbours 3 Mo at 2.68 Å, 6 Te at 3.30 Å
Te ×1; neighbours 3 Mo at 2.68 Å, 6 Te at 3.30 Å
Mo ×1; neighbours 6 Te at 2.68 Å, 6 Mo at 3.30 Å
Mo ×1; neighbours 6 Se at 2.52 Å
W ×1; neighbours 6 Se at 2.53 Å
W ×1; neighbours 6 S at 2.43 Å
Se ×1; neighbours 3 Mo at 2.52 Å
Se ×1; neighbours 3 W at 2.53 Å
Se ×1; neighbours 3 W at 2.53 Å, 1 Mg at 2.90 Å
Se ×1; neighbours 3 Mo at 2.53 Å
S ×1; neighbours 3 W at 2.43 Å
S ×1; neighbours 3 W at 2.44 Å, 1 Mg at 2.72 Å
Volume 360.2 Å³ per formula unit, formation energy -0.535 eV/atom

---

# Crystal structure

W2TeSeS2
Space group P3m1 (No. 156), 12 atoms in the conventional cell
Cell: a = 3.266 Å, c = 34.530 Å
Te ×1 at 0.6667 0.3333 0.7120; neighbours 3 W at 2.68 Å, 6 Te at 3.27 Å
Te ×1 at 0.6667 0.3333 0.6016; neighbours 3 W at 2.68 Å, 6 Te at 3.27 Å
W ×1 at 0.6667 0.3333 0.0998; neighbours 6 S at 2.43 Å
W ×1 at 0.6667 0.3333 0.4642; neighbours 6 S at 2.43 Å
W ×1 at 0.0000 0.0000 0.2821; neighbours 6 Se at 2.52 Å
W ×1 at 0.0000 0.0000 0.6569; neighbours 6 Te at 2.68 Å, 6 W at 3.27 Å
Se ×1 at 0.6667 0.3333 0.3306; neighbours 3 W at 2.52 Å
Se ×1 at 0.6667 0.3333 0.2336; neighbours 3 W at 2.52 Å
S ×1 at 0.0000 0.0000 0.0554; neighbours 3 W at 2.43 Å
S ×1 at 0.0000 0.0000 0.4199; neighbours 3 W at 2.43 Å
S ×1 at 0.0000 0.0000 0.1442; neighbours 3 W at 2.43 Å
S ×1 at 0.0000 0.0000 0.5086; neighbours 3 W at 2.43 Å
Volume 159.5 Å³ per formula unit, formation energy -0.562 eV/atom

---

# MoW3Te8 polymorphs (±7 meV/atom)

A) P3m1, 399.8 Å³ per formula unit, relative energy 0 meV/atom; a = 3.509 Å, c = 37.504 Å
   Te: 0 to 3 W at 2.71 Å, 0 to 3 Mo at 2.71 Å
   Mo: 6 Te at 2.71 Å, 6 Mo at 3.51 Å
   W: 6 Te at 2.71 Å, 6 W at 3.51 Å

B) P3m1, 401.0 Å³ per formula unit, relative energy 0 meV/atom; a = 3.509 Å, c = 37.607 Å
   Te: 0 to 3 Mo at 2.71 Å, 0 to 3 W at 2.71 Å
   Mo: 6 Te at 2.71 Å, 6 Mo at 3.51 Å
   W: 6 Te at 2.71 Å, 6 W at 3.51 Å